# Crystal structures (computed, ±1.2 kcal/mol per atom)

### TaOs2Ga
Space group Fm-3m (No. 225), 16 atoms in the conventional cell
Cell: a = 6.181 Å
Ta ×4 at 0.0000 0.5000 0.0000; neighbours 8 Os at 2.68 Å, 6 Ga at 3.09 Å
Ga ×4 at 0.0000 0.5000 0.5000; neighbours 8 Os at 2.68 Å, 6 Ta at 3.09 Å
Os ×8 at 0.7500 0.7500 0.7500; neighbours 4 Ta at 2.68 Å, 4 Ga at 2.68 Å, 6 Os at 3.09 Å
Volume 59.0 Å³ per formula unit, formation energy -34 kcal/mol

---

### Tm2OsGa
Space group Fm-3m (No. 225), 16 atoms in the conventional cell
Cell: a = 6.815 Å
Tm ×8 at 0.2500 0.7500 0.7500; neighbours 4 Os at 2.95 Å, 4 Ga at 2.95 Å, 6 Tm at 3.41 Å
Ga ×4 at 0.5000 0.5000 0.5000; neighbours 8 Tm at 2.95 Å
Os ×4 at 0.0000 0.0000 0.0000; neighbours 8 Tm at 2.95 Å
Volume 79.1 Å³ per formula unit, formation energy -39 kcal/mol

---

### TmOsGa3
Space group Pm-3m (No. 221), 15 atoms in the conventional cell
Cell: a = 6.329 Å
Tm ×3 at 0.0000 0.5000 0.5000; neighbours 10 Ga at 2.90–3.16 Å, 4 Os at 3.16 Å, 8 Tm at 4.48 Å
Ga ×8 at 0.7869 0.7869 0.7869; neighbours 3 Os at 2.63 Å, 3 Ga at 2.70 Å, 3 Tm at 2.90 Å
Ga ×1 at 0.5000 0.5000 0.5000; neighbours 6 Tm at 3.16 Å
Os ×3 at 0.5000 0.0000 0.0000; neighbours 8 Ga at 2.63 Å, 4 Tm at 3.16 Å
Volume 84.5 Å³ per formula unit, formation energy -64 kcal/mol


# Crystal structures (±0.07 eV/atom)

### Tm2Os3Ga10
Space group P4/mbm (No. 127), 30 atoms in the conventional cell
Cell: a = 8.805 Å, c = 6.314 Å
Tm ×4 at 0.1823 0.3177 0.0000; neighbours 10 Ga at 2.89–2.99 Å, 4 Os at 3.16–3.23 Å, 5 Tm at 4.54–4.56 Å
Ga ×4 at 0.5000 0.0000 0.2826; neighbours 2 Os at 2.61 Å, 5 Ga at 2.63–2.75 Å, 2 Tm at 2.89 Å
Ga ×16 at 0.2927 0.5617 0.7083; neighbours 5 Ga at 2.63–2.88 Å, 3 Os at 2.65–2.69 Å, 2 Tm at 2.92–2.99 Å
Os ×4 at 0.1784 0.3216 0.5000; neighbours 10 Ga at 2.61–2.69 Å, 2 Tm at 3.16 Å
Os ×2 at 0.0000 0.0000 0.0000; neighbours 8 Ga at 2.65 Å, 4 Tm at 3.23 Å
Volume 244.7 Å³ per formula unit, formation energy -0.493 eV/atom

### UOsGa5
Space group P4/mmm (No. 123), 7 atoms in the conventional cell
Cell: a = 4.329 Å, c = 6.719 Å
U ×1 at 0.5000 0.5000 0.0000; neighbours 12 Ga at 2.97–3.06 Å, 2 Os at 3.36 Å, 4 U at 4.33 Å
Ga ×1 at 0.0000 0.0000 0.0000; neighbours 8 Ga at 2.97 Å, 4 U at 3.06 Å
Ga ×4 at 0.0000 0.5000 0.6970; neighbours 2 Os at 2.54 Å, 3 Ga at 2.65–2.97 Å, 2 U at 2.97 Å
Os ×1 at 0.5000 0.5000 0.5000; neighbours 8 Ga at 2.54 Å, 2 U at 3.36 Å
Volume 125.9 Å³ per formula unit, formation energy -0.393 eV/atom

### VOs2Ga
Space group Fm-3m (No. 225), 16 atoms in the conventional cell
Cell: a = 6.015 Å
V ×4 at 0.0000 0.5000 0.5000; neighbours 8 Os at 2.60 Å, 6 Ga at 3.01 Å
Ga ×4 at 0.5000 0.0000 0.0000; neighbours 8 Os at 2.60 Å, 6 V at 3.01 Å
Os ×8 at 0.2500 0.2500 0.7500; neighbours 4 V at 2.60 Å, 4 Ga at 2.60 Å, 6 Os at 3.01 Å
Volume 54.4 Å³ per formula unit, formation energy -0.250 eV/atom

### VOs2Ga
Space group P4/mmm (No. 123), 4 atoms in the conventional cell
Cell: a = 4.241 Å, c = 3.033 Å
V ×1 at 0.0000 0.0000 0.0000; neighbours 8 Os at 2.61 Å, 4 Ga at 3.00 Å, 2 V at 3.03 Å
Ga ×1 at 0.5000 0.5000 0.0000; neighbours 8 Os at 2.61 Å, 4 V at 3.00 Å, 2 Ga at 3.03 Å
Os ×2 at 0.0000 0.5000 0.5000; neighbours 4 Ga at 2.61 Å, 4 V at 2.61 Å, 6 Os at 3.00–3.03 Å
Volume 54.5 Å³ per formula unit, formation energy -0.180 eV/atom